# Crystal structures (computed, from a machine-learned potential, ±0.05 eV/atom)

Na2Nb3Se6
Space group P3m1 (No. 156), 22 atoms in the conventional cell
Cell: a = 3.505 Å, c = 43.492 Å
Na ×1 at 0.6667 0.3333 0.0773; neighbours 6 Se at 2.90–2.93 Å
Na ×1 at 0.6667 0.3333 0.4228; neighbours 6 Se at 2.90–2.93 Å
Na ×1 at 0.6667 0.3333 0.7500; neighbours 6 Se at 2.92 Å
Na ×1 at 0.6667 0.3333 0.2499; neighbours 6 Se at 2.91 Å
Nb ×1 at 0.6667 0.3333 0.3361; neighbours 6 Se at 2.61 Å
Nb ×1 at 0.6667 0.3333 0.6633; neighbours 6 Se at 2.59–2.62 Å
Nb ×1 at 0.6667 0.3333 0.9912; neighbours 6 Se at 2.59–2.62 Å
Nb ×1 at 0.3333 0.6667 0.1640; neighbours 6 Se at 2.61 Å
Nb ×1 at 0.3333 0.6667 0.5087; neighbours 6 Se at 2.59–2.62 Å
Nb ×1 at 0.3333 0.6667 0.8366; neighbours 6 Se at 2.59–2.62 Å
Se ×1 at 0.0000 0.0000 0.0295; neighbours 3 Nb at 2.62 Å, 3 Na at 2.90 Å
Se ×1 at 0.0000 0.0000 0.3740; neighbours 3 Nb at 2.61 Å, 3 Na at 2.93 Å
Se ×1 at 0.0000 0.0000 0.7016; neighbours 3 Nb at 2.62 Å, 3 Na at 2.92 Å
Se ×1 at 0.0000 0.0000 0.2982; neighbours 3 Nb at 2.61 Å, 3 Na at 2.92 Å
Se ×1 at 0.0000 0.0000 0.6262; neighbours 3 Nb at 2.59 Å
Se ×1 at 0.0000 0.0000 0.9541; neighbours 3 Nb at 2.59 Å
Se ×1 at 0.0000 0.0000 0.1261; neighbours 3 Nb at 2.61 Å, 3 Na at 2.93 Å
Se ×1 at 0.0000 0.0000 0.4705; neighbours 3 Nb at 2.62 Å, 3 Na at 2.90 Å
Se ×1 at 0.0000 0.0000 0.7984; neighbours 3 Nb at 2.62 Å, 3 Na at 2.92 Å
Se ×1 at 0.0000 0.0000 0.2019; neighbours 3 Nb at 2.61 Å, 3 Na at 2.91 Å
Se ×1 at 0.0000 0.0000 0.5458; neighbours 3 Nb at 2.59 Å
Se ×1 at 0.0000 0.0000 0.8737; neighbours 3 Nb at 2.59 Å
Volume 231.4 Å³ per formula unit, formation energy -1.113 eV/atom

Ba3N
Space group P6_3/mcm (No. 193), 8 atoms in the conventional cell
Cell: a = 7.581 Å, c = 7.029 Å
Ba ×6 at 0.0000 0.7260 0.7500; neighbours 2 N at 2.72 Å
N ×2 at 0.0000 0.0000 0.5000; neighbours 6 Ba at 2.72 Å
Volume 174.9 Å³ per formula unit, formation energy -0.380 eV/atom

Nd3Mo4SiO14
Space group P2_1/c (No. 14), 88 atoms in the conventional cell
Cell: a = 5.574 Å, b = 17.473 Å, c = 12.119 Å, β = 117.03 °
Nd ×4 at 0.1242 0.6634 0.3688; neighbours 8 O at 2.28–2.62 Å
Nd ×4 at 0.2334 0.3452 0.9945; neighbours 10 O at 2.36–2.95 Å
Nd ×4 at 0.4409 0.5355 0.2014; neighbours 11 O at 2.37–3.29 Å
Si ×4 at 0.1504 0.5632 0.8967; neighbours 4 O at 1.61–1.64 Å
Mo ×4 at 0.2121 0.6634 0.6817; neighbours 6 O at 1.97–2.12 Å, 2 Mo at 2.51–2.53 Å
Mo ×4 at 0.3382 0.3379 0.3222; neighbours 6 O at 1.99–2.11 Å, 2 Mo at 2.52 Å
Mo ×4 at 0.3969 0.7845 0.6382; neighbours 6 O at 1.93–2.12 Å, 2 Mo at 2.51 Å
Mo ×4 at 0.2122 0.4933 0.4932; neighbours 6 O at 1.93–2.10 Å, 1 Mo at 2.46 Å
O ×4 at 0.1271 0.4520 0.6273; neighbours 2 Mo at 2.02 Å, 2 Nd at 2.37–2.47 Å
O ×4 at 0.3939 0.5417 0.3907; neighbours 2 Mo at 2.09–2.10 Å, 2 Nd at 2.43–2.55 Å
O ×4 at 0.3323 0.5803 0.8246; neighbours 1 Si at 1.64 Å, 1 Mo at 2.12 Å, 2 Nd at 2.48–2.74 Å
O ×4 at 0.1745 0.4210 0.1806; neighbours 1 Si at 1.64 Å, 1 Mo at 2.11 Å, 2 Nd at 2.44–2.76 Å
O ×4 at 0.2517 0.8764 0.5104; neighbours 1 Si at 1.62 Å, 1 Mo at 2.12 Å, 3 Nd at 2.57–2.95 Å
O ×4 at 0.3341 0.5943 0.5846; neighbours 3 Mo at 2.01–2.03 Å, 2 Nd at 2.62–3.24 Å
O ×4 at 0.0187 0.7138 0.7633; neighbours 2 Mo at 1.97–1.99 Å, 1 Nd at 2.43 Å
O ×4 at 0.8632 0.6013 0.5984; neighbours 3 Mo at 1.93–2.07 Å
O ×4 at 0.0468 0.7319 0.5312; neighbours 2 Mo at 2.01 Å, 2 Nd at 2.45–2.50 Å
O ×4 at 0.4750 0.2686 0.4728; neighbours 2 Mo at 2.01 Å, 2 Nd at 2.48 Å
O ×4 at 0.1983 0.4775 0.9505; neighbours 1 Si at 1.61 Å, 4 Nd at 2.36–3.29 Å
O ×4 at 0.2049 0.8510 0.7014; neighbours 1 Mo at 1.96 Å, 3 Nd at 2.28–2.52 Å
O ×4 at 0.2933 0.1490 0.3059; neighbours 1 Mo at 1.93 Å, 3 Nd at 2.34–2.50 Å
O ×4 at 0.5597 0.7214 0.7978; neighbours 3 Mo at 2.05–2.07 Å, 1 Nd at 2.53 Å
Volume 262.8 Å³ per formula unit, formation energy -2.844 eV/atom

Li9Co5Mn2O16
Space group C2/m (No. 12), 64 atoms in the conventional cell
Cell: a = 20.850 Å, b = 2.835 Å, c = 9.867 Å, β = 114.32 °
Li ×4 at 0.1212 0.0000 0.6781; neighbours 6 O at 2.02–2.18 Å
Li ×4 at 0.1169 0.5000 0.9330; neighbours 6 O at 1.91–2.27 Å
Li ×4 at 0.1205 0.5000 0.4279; neighbours 6 O at 1.94–2.27 Å
Li ×4 at 0.1108 0.0000 0.1776; neighbours 6 O at 2.03–2.36 Å
Li ×2 at 0.0000 0.5000 0.0000; neighbours 6 O at 2.01–2.07 Å
Mn ×4 at 0.2501 0.5000 0.8717; neighbours 6 O at 1.82–1.97 Å
Co ×2 at 0.0000 0.5000 0.5000; neighbours 6 O at 1.92 Å
Co ×4 at 0.0025 0.0000 0.7553; neighbours 6 O at 1.81–1.98 Å
Co ×4 at 0.2487 0.5000 0.3852; neighbours 6 O at 1.98–2.14 Å
O ×4 at 0.1969 0.0000 0.9107; neighbours 3 Mn at 1.93–1.97 Å, 3 Li at 2.18–2.27 Å
O ×4 at 0.4473 0.5000 0.5375; neighbours 3 Co at 1.92–1.98 Å, 3 Li at 2.02–2.13 Å
O ×4 at 0.1942 0.5000 0.1475; neighbours 2 Mn at 1.89 Å, 3 Li at 2.07–2.36 Å, 1 Co at 2.14 Å
O ×4 at 0.1932 0.5000 0.6735; neighbours 1 Mn at 1.82 Å, 3 Li at 2.08–2.27 Å, 2 Co at 2.09 Å
O ×4 at 0.4455 0.0000 0.2892; neighbours 3 Co at 1.92–1.94 Å, 3 Li at 2.04–2.10 Å
O ×4 at 0.1850 0.0000 0.4027; neighbours 3 Co at 1.98–2.00 Å, 3 Li at 2.04–2.12 Å
O ×4 at 0.4399 0.5000 0.0478; neighbours 1 Co at 1.81 Å, 5 Li at 1.91–2.07 Å
O ×4 at 0.4474 0.0000 0.7778; neighbours 2 Co at 1.89 Å, 4 Li at 1.94–2.03 Å
Volume 265.8 Å³ per formula unit, formation energy -1.808 eV/atom

Hf2N2O
Space group Cc (No. 9), 20 atoms in the conventional cell
Cell: a = 9.351 Å, b = 5.501 Å, c = 5.819 Å, β = 123.38 °
Hf ×4 at 0.5988 0.2329 0.5728; neighbours 4 N at 2.03–2.21 Å, 2 O at 2.15–2.45 Å
Hf ×4 at 0.8901 0.7598 0.9289; neighbours 2 O at 2.07–2.24 Å, 4 N at 2.08–2.34 Å
N ×4 at 0.5046 0.9535 0.2627; neighbours 4 Hf at 2.03–2.34 Å
N ×4 at 0.8541 0.0997 0.7469; neighbours 4 Hf at 2.08–2.21 Å
O ×4 at 0.6525 0.5956 0.7388; neighbours 4 Hf at 2.07–2.45 Å
Volume 62.5 Å³ per formula unit, formation energy -2.327 eV/atom

Nd3Pt4Ge6
Space group Pnma (No. 62), 52 atoms in the conventional cell
Cell: a = 25.817 Å, b = 4.376 Å, c = 8.789 Å
Nd ×4 at 0.7793 0.7500 0.8748; neighbours 9 Ge at 3.04–3.55 Å, 6 Pt at 3.22–3.24 Å, 4 Nd at 3.94–4.38 Å
Nd ×4 at 0.9078 0.7500 0.6330; neighbours 9 Ge at 3.23–3.40 Å, 7 Pt at 3.29–3.62 Å, 5 Nd at 3.94–4.54 Å
Nd ×4 at 0.9077 0.7500 0.1165; neighbours 9 Ge at 3.19–3.40 Å, 7 Pt at 3.29–3.50 Å, 5 Nd at 3.94–4.54 Å
Ge ×4 at 0.7850 0.7500 0.2263; neighbours 3 Pt at 2.47–2.67 Å, 1 Ge at 2.61 Å, 4 Nd at 3.04–3.31 Å
Ge ×4 at 0.6417 0.7500 0.8748; neighbours 3 Pt at 2.42–2.50 Å, 5 Nd at 3.40–3.55 Å
Ge ×4 at 0.7849 0.7500 0.5236; neighbours 3 Pt at 2.47–2.67 Å, 1 Ge at 2.61 Å, 4 Nd at 3.04–3.32 Å
Ge ×4 at 0.6381 0.7500 0.3747; neighbours 3 Pt at 2.45–2.54 Å, 6 Nd at 3.06–3.27 Å
Ge ×4 at 0.5025 0.7500 0.6273; neighbours 4 Pt at 2.48–2.50 Å, 4 Nd at 3.19–3.25 Å
Ge ×4 at 0.9988 0.7500 0.3773; neighbours 4 Pt at 2.47–2.50 Å, 4 Nd at 3.25–3.28 Å
Pt ×4 at 0.6874 0.7500 0.1252; neighbours 5 Ge at 2.47–2.67 Å, 5 Nd at 3.22–3.29 Å
Pt ×4 at 0.0433 0.7500 0.1281; neighbours 5 Ge at 2.45–2.49 Å, 5 Nd at 3.29–3.50 Å
Pt ×4 at 0.6873 0.7500 0.6244; neighbours 5 Ge at 2.47–2.67 Å, 5 Nd at 3.22–3.29 Å
Pt ×4 at 0.5478 0.7500 0.8782; neighbours 5 Ge at 2.42–2.50 Å, 5 Nd at 3.33–3.62 Å
Volume 248.3 Å³ per formula unit, formation energy -0.998 eV/atom